TTaCN (R3m), T = Ti, Zr and Hf (computed, machine-learned potential, ±1.2 kcal/mol per atom)

- TiTaCN: a 3.074 Å, c 15.125 Å, T–C distance 2.13 Å, formation energy from the elements −108 kcal/mol
- ZrTaCN: a 3.187 Å, c 15.710 Å, T–C distance 2.27 Å, formation energy from the elements −113 kcal/mol
- HfTaCN: a 3.172 Å, c 15.627 Å, T–C distance 2.25 Å, formation energy from the elements −114 kcal/mol